TiCo3 polymorphs (calculated, ±0.6 kcal/mol)

A) P6_3/mmc, 46.9 Å³ per formula unit, relative energy 2.0 kcal/mol
   Ti: 12 Co at 2.56 Å, 6 Ti at 3.61 Å
   Co: 8 Co at 2.48–2.64 Å, 4 Ti at 2.56 Å
B) Pm-3m, 46.9 Å³ per formula unit, relative energy 0.0 kcal/mol
   Ti: 12 Co at 2.55 Å, 6 Ti at 3.61 Å
   Co: 4 Ti at 2.55 Å, 8 Co at 2.55 Å

* * *

Li2CoTiO4 polymorphs (±7 meV/atom)

A) P2/m, 71.8 Å³ per formula unit, energy above the lowest 0 meV/atom; a = 5.085 Å, b = 2.935 Å, c = 5.108 Å, β = 109.6 °
   Li (0.500, 0.000, 0.500): 6 O at 2.17–2.23 Å
   Li (0.500, 0.500, 0.000): 6 O at 2.05–2.10 Å
   Ti (0.000, 0.000, 0.000): 6 O at 1.94–1.99 Å
   Co (0.000, 0.500, 0.500): 6 O at 2.06–2.13 Å
   O (0.228, 0.000, 0.762): 1 Ti at 1.94 Å, 2 Co at 2.06 Å, 3 Li at 2.10–2.23 Å
   O (0.233, 0.500, 0.223): 2 Ti at 1.99 Å, 3 Li at 2.05–2.17 Å, 1 Co at 2.13 Å

B) C2, 70.7 Å³ per formula unit, energy above the lowest 6 meV/atom; a = 5.723 Å, b = 5.732 Å, c = 5.170 Å, β = 123.5 °
   Li (0.500, 0.244, 0.500): 6 O at 2.01–2.40 Å
   Li (0.500, 0.003, 0.000): 6 O at 2.02–2.16 Å
   Ti (0.500, 0.725, 0.500): 6 O at 1.89–2.16 Å
   Co (0.500, 0.505, 0.000): 6 O at 2.03–2.15 Å
   O (0.722, 0.758, 0.945): 1 Ti at 1.93 Å, 3 Li at 2.02–2.40 Å, 2 Co at 2.03–2.05 Å
   O (0.245, 0.003, 0.500): 2 Ti at 1.89–2.16 Å, 3 Li at 2.01–2.16 Å, 1 Co at 2.15 Å

C) Imma, 71.9 Å³ per formula unit, energy above the lowest 1 meV/atom; a = 5.861 Å, b = 5.878 Å, c = 8.344 Å
   Li (0.500, 0.500, 0.500): 6 O at 2.06–2.10 Å
   Li (0.750, 0.250, 0.750): 6 O at 2.17–2.23 Å
   Ti (0.250, 0.750, 0.750): 6 O at 1.94–1.99 Å
   Co (0.000, 0.500, 0.500): 6 O at 2.06–2.12 Å
   O (0.755, 0.750, 0.517): 1 Ti at 1.94 Å, 2 Co at 2.06 Å, 3 Li at 2.10–2.23 Å
   O (0.500, 0.478, 0.254): 2 Ti at 1.99 Å, 3 Li at 2.06–2.17 Å, 1 Co at 2.12 Å

* * *

Co3TiO8 polymorphs (±1.9 kcal/mol)

a) P6_3mc, 118.2 Å³ per formula unit, energy above the lowest 0.0 kcal/mol
   Ti: 6 O at 1.89–2.03 Å
   Co: 6 O at 1.85–1.88 Å
   O: 2 to 3 Co at 1.85–1.88 Å, 0 to 1 Ti at 1.89–2.03 Å

b) R3m, 120.8 Å³ per formula unit, energy above the lowest 15.1 kcal/mol
   Ti: 6 O at 1.87–2.06 Å
   Co: 6 O at 1.84–1.91 Å
   O: 2 to 3 Co at 1.84–1.91 Å, 0 to 1 Ti at 1.87–2.06 Å

c) C2, 120.2 Å³ per formula unit, energy above the lowest 21.0 kcal/mol
   Ti: 6 O at 1.84–2.02 Å, 1 to 2 Ti at 2.86–2.90 Å
   Co: 6 O at 1.79–1.91 Å
   O: 1 to 3 Co at 1.79–1.91 Å, 0 to 2 Ti at 1.84–2.02 Å

* * *

Ti2Co polymorphs (±1.9 kJ/mol)

1) Fd-3m, 44.4 Å³ per formula unit, energy above the lowest 0.0 kJ/mol; a = 11.244 Å; origin choice 2
   Ti (0.000, 0.250, 0.250): 6 Co at 2.47 Å, 12 Ti at 2.90–3.98 Å
   Ti (0.375, 0.375, 0.188): 4 Co at 2.58–2.88 Å, 10 Ti at 2.90–2.98 Å
   Co (0.214, 0.036, 0.036): 9 Ti at 2.47–2.88 Å, 3 Co at 2.83 Å
2) Imma, 44.2 Å³ per formula unit, energy above the lowest 9.7 kJ/mol; a = 5.078 Å, b = 5.342 Å, c = 6.513 Å
   Ti (0.500, 0.750, 0.892): 6 Co at 2.66–3.10 Å, 10 Ti at 2.88–3.14 Å
   Ti (0.500, 0.000, 0.500): 4 Co at 2.46 Å, 8 Ti at 2.67–2.95 Å
   Co (0.750, 0.750, 0.250): 10 Ti at 2.46–3.10 Å, 2 Co at 2.54 Å

* * *

Li2Co3TiO8 polymorphs (±7 meV/atom)

1) P6_3mc, 125.7 Å³ per formula unit, energy above the lowest 18 meV/atom
   Li: 4 O at 1.88–1.98 Å
   Li: 4 O at 1.74–1.86 Å
   Ti: 6 O at 1.90–2.06 Å
   Co: 6 O at 1.86–1.95 Å
   O: 1 Li at 1.86 Å, 1 Ti at 1.90 Å, 2 Co at 1.95 Å
   O: 1 Li at 1.88 Å, 2 Co at 1.88 Å, 1 Ti at 2.06 Å
   O: 3 Co at 1.86 Å, 1 Li at 1.98 Å
   O: 1 Li at 1.74 Å, 3 Co at 1.86 Å
2) P4_332, 129.3 Å³ per formula unit, energy above the lowest 0 meV/atom
   Li: 4 O at 1.89–1.92 Å
   Ti: 6 O at 1.96 Å
   Co: 6 O at 1.88–1.91 Å
   O: 2 Co at 1.90 Å, 1 Li at 1.92 Å, 1 Ti at 1.96 Å
   O: 3 Co at 1.88 Å, 1 Li at 1.89 Å
3) R-3m, 129.5 Å³ per formula unit, energy above the lowest 5 meV/atom
   Li: 4 O at 1.89–1.96 Å
   Ti: 6 O at 1.95 Å
   Co: 6 O at 1.90 Å
   O: 1 Li at 1.89 Å, 2 Co at 1.90 Å, 1 Ti at 1.95 Å
   O: 3 Co at 1.90 Å, 1 Li at 1.96 Å
4) P4_132, 129.3 Å³ per formula unit, energy above the lowest 0 meV/atom
   Li: 4 O at 1.89–1.91 Å
   Ti: 6 O at 1.96 Å
   Co: 6 O at 1.88–1.91 Å
   O: 2 Co at 1.90 Å, 1 Li at 1.91 Å, 1 Ti at 1.96 Å
   O: 3 Co at 1.88 Å, 1 Li at 1.89 Å

* * *

CoTi2O5 polymorphs (±5 kJ/mol)

1) P1, 90.7 Å³ per formula unit, relative energy 10.4 kJ/mol
   Ti: 6 O at 1.77–2.29 Å
   Co: 6 O at 1.94–2.30 Å
   O: 1 to 4 Ti at 1.77–2.29 Å, 0 to 3 Co at 1.94–2.30 Å

2) Cmcm, 90.4 Å³ per formula unit, relative energy 0.0 kJ/mol
   Ti: 6 O at 1.80–2.16 Å
   Co: 6 O at 1.98–2.25 Å
   O: 2 to 3 Ti at 1.80–2.16 Å, 1 to 2 Co at 1.98–2.25 Å

* * *

Crystal structure (±0.7 kcal/mol per atom)

### LiCo3Ti2O10
Space group P1 (No. 1), 16 atoms in the conventional cell
Cell: a = 4.875 Å, b = 4.887 Å, c = 7.740 Å, α = 73.63 °, β = 72.55 °, γ = 83.07 °
Li ×1; neighbours 4 O at 1.93–2.12 Å
Ti ×1; neighbours 6 O at 1.83–2.17 Å, 1 Ti at 2.72 Å
Ti ×1; neighbours 6 O at 1.81–2.13 Å, 1 Ti at 2.72 Å
Co ×1; neighbours 6 O at 1.81–2.19 Å
Co ×1; neighbours 6 O at 1.78–1.95 Å
Co ×1; neighbours 6 O at 1.78–1.93 Å
O ×1; neighbours 3 Co at 1.90–1.93 Å, 1 Ti at 2.17 Å
O ×1; neighbours 2 Ti at 1.81–1.83 Å
O ×1; neighbours 3 Co at 1.84–2.19 Å, 1 Ti at 2.09 Å
O ×1; neighbours 2 Co at 1.86–1.87 Å, 1 Ti at 2.06 Å, 1 Li at 2.12 Å
O ×1; neighbours 1 Co at 1.78 Å, 1 Ti at 1.88 Å, 1 Li at 1.99 Å
O ×1; neighbours 1 Co at 1.78 Å, 1 Ti at 1.87 Å, 1 Li at 1.93 Å
O ×1; neighbours 2 Co at 1.81–1.85 Å, 1 Ti at 2.04 Å
O ×1; neighbours 3 Co at 1.85–2.15 Å, 1 Ti at 2.12 Å
O ×1; neighbours 2 Ti at 1.85 Å, 1 Li at 1.97 Å
O ×1; neighbours 3 Co at 1.90–1.95 Å, 1 Ti at 2.13 Å
Volume 168.7 Å³ per formula unit, formation energy -703 kcal/mol

* * *

MgCo2TiO6 polymorphs (±1.5 kcal/mol)

A) Cm, 97.3 Å³ per formula unit, relative energy 0.0 kcal/mol; a = 12.395 Å, b = 2.876 Å, c = 5.610 Å, β = 103.3 °
   Mg: 6 O at 2.02–2.11 Å
   Ti: 6 O at 1.86–2.12 Å, 2 Ti at 2.88 Å
   Co: 6 O at 1.87–1.96 Å
   O: 0 to 2 Ti at 1.86–2.12 Å, 1 to 3 Co at 1.87–1.96 Å, 0 to 2 Mg at 2.02–2.11 Å

B) C2/m, 105.2 Å³ per formula unit, relative energy 26.6 kcal/mol; a = 11.076 Å, b = 2.982 Å, c = 6.565 Å, β = 104.0 °
   Mg: 6 O at 2.05–2.11 Å
   Ti: 6 O at 1.93–1.98 Å
   Co: 6 O at 1.87–2.24 Å
   O: 0 to 2 Ti at 1.93–1.98 Å, 0 to 2 Mg at 2.05–2.11 Å, 1 to 3 Co at 1.87–2.24 Å

C) Cm, 99.0 Å³ per formula unit, relative energy 6.9 kcal/mol; a = 10.853 Å, b = 2.882 Å, c = 6.613 Å, β = 106.8 °
   Mg: 6 O at 2.03–2.14 Å
   Ti: 6 O at 1.84–2.13 Å, 2 Ti at 2.88 Å
   Co: 6 O at 1.85–2.04 Å
   O: 1 to 3 Co at 1.85–2.04 Å, 0 to 2 Ti at 1.84–2.13 Å, 0 to 2 Mg at 2.03–2.14 Å

* * *

Crystal structures (±3 kJ/mol per atom)

Li3Co3TiO8
Space group R-3m (No. 166), 45 atoms in the conventional cell
Cell: a = 5.617 Å, c = 14.398 Å
Li ×9 at 0.5000 0.5000 0.5000
Ti ×3 at 0.6667 0.3333 0.3333
Co ×9 at 0.6667 0.8333 0.3333
O ×18 at 0.1663 0.3326 0.5938
O ×6 at 0.6667 0.3333 0.5961
Volume 131.1 Å³ per formula unit, formation energy −2882 kJ/mol

---

Li2Co3TiO8
Space group P4_132 (No. 213), 56 atoms in the conventional cell
Cell: a = 8.027 Å
Li ×8 at 0.9956 0.4956 0.0044
Ti ×4 at 0.3750 0.6250 0.1250
Co ×12 at 0.6250 0.6242 0.8742
O ×24 at 0.3884 0.6119 0.8820
O ×8 at 0.8905 0.6095 0.3905
Volume 129.3 Å³ per formula unit, formation energy −2604 kJ/mol

* * *

MgCo2Ti2O6 polymorphs (±7 meV/atom)

a) R-3, 110.5 Å³ per formula unit, relative energy 5 meV/atom; a = 5.146 Å, c = 14.452 Å
   Mg (0.667, 0.333, 0.333): 6 O at 2.03 Å
   Ti (0.667, 0.333, 0.148): 6 O at 1.91–2.14 Å, 1 Co at 2.45 Å
   Co (0.333, 0.667, 0.312): 6 O at 2.09–2.31 Å, 1 Ti at 2.45 Å
   O (0.346, 0.036, 0.247): 2 Ti at 1.91–2.14 Å, 1 Mg at 2.03 Å, 2 Co at 2.09–2.31 Å

b) R3, 111.6 Å³ per formula unit, relative energy 0 meV/atom; a = 5.152 Å, c = 14.559 Å
   Mg (0.333, 0.667, 0.868): 6 O at 1.99–2.22 Å
   Ti (0.333, 0.667, 0.676): 6 O at 2.03–2.07 Å, 1 Ti at 2.51 Å
   Ti (0.000, 0.000, 0.837): 6 O at 2.01 Å, 1 Co at 2.46 Å, 1 Ti at 2.51 Å
   Co (0.667, 0.333, 0.819): 6 O at 2.04–2.26 Å
   Co (0.000, 0.000, 0.668): 6 O at 2.08–2.18 Å, 1 Ti at 2.46 Å
   O (0.035, 0.345, 0.762): 2 Ti at 2.01–2.03 Å, 2 Co at 2.04–2.18 Å, 1 Mg at 2.22 Å
   O (0.320, 0.302, 0.920): 1 Mg at 1.99 Å, 2 Ti at 2.01–2.07 Å, 2 Co at 2.08–2.26 Å

c) R-3, 111.0 Å³ per formula unit, relative energy 29 meV/atom; a = 5.136 Å, c = 14.573 Å
   Mg (0.333, 0.667, 0.167): 6 O at 2.03 Å
   Ti (0.000, 0.000, 0.152): 6 O at 1.95–2.12 Å, 1 Co at 2.48 Å
   Co (0.000, 0.000, 0.323): 6 O at 2.06–2.28 Å, 1 Ti at 2.48 Å
   O (0.662, 0.658, 0.092): 2 Ti at 1.95–2.12 Å, 1 Mg at 2.03 Å, 2 Co at 2.06–2.28 Å